# Crystal structure (calculated, ±0.03 eV/atom)

### HfO2
Space group Pbcn (No. 60), 36 atoms in the conventional cell
Cell: a = 4.819 Å, b = 5.800 Å, c = 15.984 Å
Hf ×8 at 0.5022 0.3480 0.5842
Hf ×4 at 0.5000 0.0221 0.7500
O ×8 at 0.7064 0.6278 0.5298
O ×8 at 0.7783 0.1927 0.1956
O ×8 at 0.7138 0.0734 0.8619
Volume 37.2 Å³ per formula unit, formation energy -3.826 eV/atom

* * *

# Crystal structure (±1.2 kcal/mol per atom)

### LiGd3
Space group P6_3/mmc (No. 194), 8 atoms in the conventional cell
Cell: a = 6.977 Å, c = 5.632 Å
Li ×2 at 0.3333 0.6667 0.7500
Gd ×6 at 0.1688 0.3377 0.2500
Volume 118.7 Å³ per formula unit, formation energy 15 kcal/mol